## Polymorphs of SrLaMn2O6 (computed, ±6 kJ/mol)

a) I-42m, 113.0 Å³ per formula unit, energy above the lowest 1.4 kJ/mol; a = 5.395 Å, c = 7.766 Å
   Sr: 12 O at 2.58–2.88 Å
   La: 12 O at 2.52–2.93 Å
   Mn: 6 O at 1.92–1.94 Å
   O: 2 Mn at 1.92–1.94 Å, 2 La at 2.52–2.93 Å, 2 Sr at 2.58–2.88 Å
b) P-42m, 113.0 Å³ per formula unit, energy above the lowest 0.0 kJ/mol; a = 5.402 Å, c = 23.244 Å
   Sr: 12 O at 2.58–2.91 Å
   La: 12 O at 2.53–2.93 Å
   Mn: 6 O at 1.92–1.94 Å
   O: 2 Mn at 1.92–1.94 Å, 2 La at 2.53–2.93 Å, 2 Sr at 2.58–2.91 Å

## Polymorphs of SrLaMnFeO6

A) P2/c, 114.3 Å³ per formula unit, energy above the lowest 21.1 kJ/mol
   Sr: 12 O at 2.51–3.01 Å
   La: 12 O at 2.46–3.03 Å
   Mn: 6 O at 1.86–1.96 Å
   Fe: 6 O at 1.92–2.01 Å
   O: 0 to 2 Mn at 1.86–1.96 Å, 0 to 4 Sr at 2.51–3.01 Å, 0 to 4 La at 2.46–3.03 Å, 0 to 2 Fe at 1.92–2.01 Å
B) Pc, 114.0 Å³ per formula unit, energy above the lowest 0.0 kJ/mol
   Sr: 12 O at 2.50–2.98 Å
   La: 12 O at 2.45–3.03 Å
   Mn: 6 O at 1.89 Å
   Fe: 6 O at 1.97 Å
   O: 1 Mn at 1.89 Å, 1 Fe at 1.97 Å, 2 La at 2.45–3.03 Å, 2 Sr at 2.50–2.98 Å